## Relaxed crystal structures (calculated, ±0.03 eV/atom)

Li4Mn4Fe2Ti3O18
Space group P2_1 (No. 4), 62 atoms in the conventional cell
Cell: a = 2.876 Å, b = 24.269 Å, c = 9.090 Å, β = 90.00 °
Li ×2 at 0.4989 0.9916 0.0711
Li ×2 at 0.9953 0.2128 0.0794
Li ×2 at 0.5008 0.5065 0.5615
Li ×2 at 0.5021 0.3077 0.5834
Ti ×2 at 0.4983 0.1042 0.2775
Ti ×2 at 0.5008 0.3959 0.7780
Ti ×2 at 0.0007 0.6920 0.5469
Mn ×2 at 0.5002 0.3147 0.2791
Mn ×2 at 0.0009 0.5820 0.0727
Mn ×2 at 0.4992 0.1851 0.7936
Mn ×2 at 0.9994 0.9158 0.5807
Fe ×2 at 0.5008 0.4980 0.2446
Fe ×2 at 0.9995 0.8074 0.0621
O ×2 at 0.5006 0.4153 0.2796
O ×2 at 0.5009 0.5816 0.2100
O ×2 at 0.9994 0.9456 0.1878
O ×2 at 0.9991 0.1603 0.2435
O ×2 at 0.0007 0.6588 0.0818
O ×2 at 0.4996 0.7538 0.0801
O ×2 at 0.0009 0.5036 0.0913
O ×2 at 0.0002 0.2912 0.1596
O ×2 at 0.4994 0.8638 0.0392
O ×2 at 0.4991 0.0786 0.0665
O ×2 at 0.0009 0.5566 0.6761
O ×2 at 0.0011 0.3407 0.7229
O ×2 at 0.9997 0.8385 0.5885
O ×2 at 0.5006 0.7424 0.5789
O ×2 at 0.9993 0.9945 0.6022
O ×2 at 0.9992 0.2034 0.6635
O ×2 at 0.5008 0.6378 0.5290
O ×2 at 0.5007 0.4201 0.5548
Volume 317.2 Å³ per formula unit, formation energy -2.351 eV/atom

Li4Mn4FeTi4O18
Space group Pbam (No. 55), 62 atoms in the conventional cell
Cell: a = 9.105 Å, b = 24.193 Å, c = 2.883 Å
Li ×4 at 0.1927 0.9926 0.0000
Li ×4 at 0.1736 0.1933 0.0000
Ti ×4 at 0.9794 0.1010 0.0000
Ti ×4 at 0.1887 0.8085 0.5000
Mn ×4 at 0.9723 0.3177 0.0000
Mn ×4 at 0.1707 0.5836 0.5000
Fe ×2 at 0.0000 0.5000 0.0000
O ×4 at 0.9684 0.4157 0.0000
O ×4 at 0.0702 0.9453 0.5000
O ×4 at 0.0187 0.1595 0.5000
O ×4 at 0.1639 0.6622 0.5000
O ×4 at 0.1566 0.7581 0.0000
O ×4 at 0.1534 0.5049 0.5000
O ×4 at 0.0989 0.2968 0.5000
O ×4 at 0.2106 0.8623 0.0000
O ×4 at 0.1864 0.0802 0.0000
Volume 317.5 Å³ per formula unit, formation energy -2.511 eV/atom

Li4Mn4Fe4TiO18
Space group P1 (No. 1), 62 atoms in the conventional cell
Cell: a = 2.875 Å, b = 8.853 Å, c = 24.834 Å, α = 89.99 °, β = 89.92 °, γ = 90.00 °
Li: neighbours 4 to 6 O at 1.90–2.38 Å
Ti: neighbours 6 O at 1.84–2.09 Å, 2 Ti at 2.88 Å
Mn: neighbours 6 O at 1.85–1.98 Å
Fe: neighbours 5 to 6 O at 1.90–2.08 Å
O: neighbours 0 to 3 Mn at 1.85–1.98 Å, 0 to 3 Fe at 1.90–2.08 Å, 0 to 2 Li at 1.90–2.38 Å, 0 to 2 Ti at 1.84–2.09 Å
Volume 316.1 Å³ per formula unit, formation energy -2.015 eV/atom

## Relaxed crystal structures (±3 kJ/mol per atom)

### Li4Mn3Fe3Ti2O16
Space group P1 (No. 1), 28 atoms in the conventional cell
Cell: a = 5.777 Å, b = 5.805 Å, c = 9.377 Å, α = 88.80 °, β = 89.57 °, γ = 60.48 °
Li ×1 at 0.3367 0.3174 0.1033; neighbours 4 O at 1.91–1.96 Å
Li ×1 at 0.0054 0.0031 0.0067; neighbours 4 O at 1.76–1.94 Å
Li ×1 at 0.9959 0.0144 0.5061; neighbours 4 O at 1.75–1.95 Å
Li ×1 at 0.6616 0.6629 0.6028; neighbours 4 O at 1.89–1.98 Å
Ti ×1 at 0.3288 0.3415 0.5052; neighbours 6 O at 1.90–2.09 Å
Ti ×1 at 0.6718 0.6628 0.0048; neighbours 6 O at 1.87–2.08 Å
Mn ×1 at 0.1727 0.1727 0.7836; neighbours 6 O at 1.87–2.01 Å
Mn ×1 at 0.3379 0.8274 0.2867; neighbours 6 O at 1.89–2.20 Å
Mn ×1 at 0.8288 0.3456 0.2824; neighbours 6 O at 1.86–2.01 Å
Fe ×1 at 0.1752 0.6587 0.7856; neighbours 6 O at 1.95–2.07 Å
Fe ×1 at 0.6611 0.1722 0.7845; neighbours 6 O at 1.94–2.08 Å
Fe ×1 at 0.8220 0.8379 0.2849; neighbours 6 O at 1.96–2.07 Å
O ×1 at 0.1634 0.6768 0.4079; neighbours 1 Ti at 1.91 Å, 1 Li at 1.95 Å, 1 Mn at 1.97 Å, 1 Fe at 2.07 Å
O ×1 at 0.4781 0.4804 0.6538; neighbours 1 Li at 1.89 Å, 2 Fe at 1.97 Å, 1 Ti at 2.02 Å
O ×1 at 0.3305 0.3219 0.8956; neighbours 1 Mn at 1.87 Å, 1 Li at 1.95 Å, 2 Fe at 1.97 Å
O ×1 at 0.0070 0.0070 0.6931; neighbours 1 Li at 1.75 Å, 1 Mn at 1.87 Å, 2 Fe at 1.94 Å
O ×1 at 0.0031 0.0131 0.1944; neighbours 1 Li at 1.76 Å, 2 Mn at 1.89 Å, 1 Fe at 1.96 Å
O ×1 at 0.6618 0.1757 0.4024; neighbours 1 Ti at 1.93 Å, 1 Li at 1.94 Å, 1 Mn at 2.01 Å, 1 Fe at 2.05 Å
O ×1 at 0.0353 0.4712 0.6626; neighbours 1 Mn at 1.87 Å, 1 Li at 1.96 Å, 1 Fe at 2.03 Å, 1 Ti at 2.09 Å
O ×1 at 0.4671 0.0388 0.6592; neighbours 1 Mn at 1.89 Å, 1 Li at 1.98 Å, 1 Fe at 2.04 Å, 1 Ti at 2.08 Å
O ×1 at 0.8383 0.8286 0.9112; neighbours 1 Ti at 1.87 Å, 1 Li at 1.94 Å, 2 Fe at 2.07–2.08 Å
O ×1 at 0.1446 0.1987 0.4059; neighbours 1 Ti at 1.90 Å, 1 Li at 1.90 Å, 2 Mn at 1.96–2.20 Å
O ×1 at 0.5138 0.9511 0.1571; neighbours 1 Li at 1.91 Å, 1 Mn at 1.92 Å, 1 Fe at 1.97 Å, 1 Ti at 2.06 Å
O ×1 at 0.9648 0.5108 0.1624; neighbours 1 Mn at 1.87 Å, 1 Li at 1.95 Å, 1 Fe at 2.03 Å, 1 Ti at 2.08 Å
O ×1 at 0.6617 0.6553 0.3920; neighbours 2 Mn at 1.89 Å, 1 Fe at 1.97 Å, 1 Li at 1.98 Å
O ×1 at 0.3383 0.8376 0.9034; neighbours 1 Ti at 1.92 Å, 1 Li at 1.94 Å, 1 Mn at 2.01 Å, 1 Fe at 2.05 Å
O ×1 at 0.5463 0.4853 0.1539; neighbours 2 Mn at 1.86–2.16 Å, 1 Li at 1.96 Å, 1 Ti at 2.05 Å
O ×1 at 0.8479 0.3315 0.9009; neighbours 1 Li at 1.92 Å, 1 Ti at 1.95 Å, 1 Mn at 1.97 Å, 1 Fe at 2.06 Å
Volume 273.5 Å³ per formula unit, formation energy -6107 kJ/mol

---

### Li4Mn3Fe2Ti3O16
Space group P1 (No. 1), 28 atoms in the conventional cell
Cell: a = 5.772 Å, b = 5.819 Å, c = 9.485 Å, α = 90.77 °, β = 90.63 °, γ = 119.12 °
Li ×1 at 0.3290 0.6694 0.8927; neighbours 4 O at 1.92–2.03 Å
Li ×1 at 0.9968 0.9969 0.9936; neighbours 4 O at 1.76–1.95 Å
Li ×1 at 0.0126 0.0000 0.4958; neighbours 4 O at 1.76–1.94 Å
Li ×1 at 0.6649 0.3251 0.3972; neighbours 4 O at 1.93–1.99 Å
Ti ×1 at 0.1421 0.3326 0.2124; neighbours 6 O at 1.86–2.10 Å, 1 Mn at 2.85 Å, 1 Ti at 2.90 Å
Ti ×1 at 0.6514 0.8100 0.2227; neighbours 6 O at 1.83–2.16 Å, 1 Mn at 2.85 Å, 1 Ti at 2.90 Å
Ti ×1 at 0.8443 0.1835 0.7170; neighbours 6 O at 1.88–2.05 Å, 2 Mn at 2.85 Å
Mn ×1 at 0.1720 0.8365 0.2103; neighbours 6 O at 1.90–2.19 Å, 2 Ti at 2.85 Å
Mn ×1 at 0.3442 0.1694 0.7154; neighbours 6 O at 1.87–1.96 Å, 1 Ti at 2.85 Å
Mn ×1 at 0.8279 0.6649 0.7116; neighbours 6 O at 1.93–2.14 Å, 1 Ti at 2.85 Å
Fe ×1 at 0.3373 0.6728 0.4960; neighbours 6 O at 1.92–2.18 Å
Fe ×1 at 0.6458 0.3349 0.9922; neighbours 6 O at 1.92–2.22 Å
O ×1 at 0.1681 0.3236 0.6045; neighbours 1 Li at 1.92 Å, 1 Mn at 1.96 Å, 1 Ti at 1.97 Å, 1 Fe at 2.07 Å
O ×1 at 0.4942 0.5202 0.3338; neighbours 2 Ti at 1.83–2.10 Å, 1 Li at 1.93 Å, 1 Fe at 2.18 Å
O ×1 at 0.3274 0.6650 0.1062; neighbours 1 Mn at 1.91 Å, 2 Ti at 1.96–1.99 Å, 1 Li at 2.03 Å
O ×1 at 0.0052 0.9992 0.3098; neighbours 1 Li at 1.76 Å, 1 Mn at 1.90 Å, 2 Ti at 1.95 Å
O ×1 at 0.0122 0.0024 0.8082; neighbours 1 Li at 1.76 Å, 2 Mn at 1.91–1.93 Å, 1 Ti at 1.95 Å
O ×1 at 0.6847 0.8412 0.5989; neighbours 1 Mn at 1.93 Å, 1 Li at 1.94 Å, 1 Fe at 1.99 Å, 1 Ti at 2.05 Å
O ×1 at 0.0373 0.4968 0.3472; neighbours 1 Ti at 1.86 Å, 1 Li at 1.95 Å, 1 Fe at 2.05 Å, 1 Mn at 2.19 Å
O ×1 at 0.4837 0.9604 0.3362; neighbours 1 Ti at 1.92 Å, 1 Li at 1.93 Å, 1 Mn at 1.96 Å, 1 Fe at 2.13 Å
O ×1 at 0.8299 0.1635 0.1010; neighbours 2 Ti at 1.88–2.16 Å, 1 Li at 1.95 Å, 1 Fe at 2.06 Å
O ×1 at 0.1903 0.8561 0.5982; neighbours 1 Li at 1.88 Å, 1 Fe at 1.92 Å, 2 Mn at 1.92–2.14 Å
O ×1 at 0.5223 0.0379 0.8326; neighbours 1 Mn at 1.91 Å, 1 Li at 1.97 Å, 1 Ti at 1.98 Å, 1 Fe at 2.12 Å
O ×1 at 0.9620 0.4856 0.8334; neighbours 1 Ti at 1.88 Å, 1 Li at 1.92 Å, 1 Mn at 1.96 Å, 1 Fe at 2.22 Å
O ×1 at 0.6605 0.3303 0.6074; neighbours 2 Mn at 1.91–1.95 Å, 1 Ti at 1.95 Å, 1 Li at 1.99 Å
O ×1 at 0.3246 0.1824 0.0970; neighbours 1 Li at 1.91 Å, 1 Fe at 1.92 Å, 1 Ti at 1.99 Å, 1 Mn at 2.08 Å
O ×1 at 0.4922 0.4602 0.8392; neighbours 2 Mn at 1.87–2.12 Å, 1 Li at 1.93 Å, 1 Fe at 2.01 Å
O ×1 at 0.8368 0.6787 0.0975; neighbours 1 Li at 1.91 Å, 1 Mn at 1.98 Å, 1 Ti at 1.98 Å, 1 Fe at 2.00 Å
Volume 278.3 Å³ per formula unit, formation energy -6565 kJ/mol